Crystal structures of LiCl (computed, from a machine-learned potential, ±0.3 kcal/mol)

A) Fm-3m, 32.5 Å³ per formula unit, relative energy 0.0 kcal/mol
   Li: 6 Cl at 2.53 Å
   Cl: 6 Li at 2.53 Å
B) P6_3mc, 39.9 Å³ per formula unit, relative energy 0.2 kcal/mol
   Li: 4 Cl at 2.35 Å
   Cl: 4 Li at 2.35 Å

---

Reactions of solids, 0 K

3 MgCl2 + 2 ScBr3 → 3 MgBr2 + 2 ScCl3
Formation energies (eV): MgCl2 -6.670; ScBr3 -7.370; MgBr2 -5.306; ScCl3 -9.856.
ΔE = 3×(-5.306) + 2×(-9.856) − 3×(-6.670) − 2×(-7.370) ≈ -0.88 ± 0.12 eV

Li2O + SrF2 → 2 LiF + SrO
Formation energies (eV): Li2O -6.229; SrF2 -12.767; LiF -6.424; SrO -6.148.
ΔE = 2×(-6.424) + 1×(-6.148) − 1×(-6.229) − 1×(-12.767) ≈ 0.00 ± 0.1 eV

---

MgCl2 + SrSe ⟶ MgSe + SrCl2   -28 ± 14 kJ/mol
2 LaN + Nd2Te3 ⟶ La2Te3 + 2 NdN   -116 ± 30 kJ/mol
YI3 + LaCl3 ⟶ YCl3 + LaI3   16 ± 6 kJ/mol

---

3 MgCl2 + 2 ScI3 = 3 MgI2 + 2 ScCl3   -17 ± 3 kcal/mol
3 SrO + 2 LuI3 = 3 SrI2 + Lu2O3   -173 ± 5 kcal/mol
4 ScI3 + 3 HfBr4 = 4 ScBr3 + 3 HfI4   -48 ± 5 kcal/mol

---

Relaxed crystal structure (±0.03 eV per atom)

### MgCl2O14
Space group P1 (No. 1), 34 atoms in the conventional cell
Cell: a = 4.520 Å, b = 7.032 Å, c = 16.081 Å, α = 95.29 °, β = 97.43 °, γ = 101.95 °
Mg ×1 at 0.5055 0.4180 0.7713
Mg ×1 at 0.7562 0.0476 0.2275
Cl ×1 at 0.5593 0.3320 0.1472
Cl ×1 at 0.3981 0.7470 0.8524
Cl ×1 at 0.5884 0.8648 0.3772
Cl ×1 at 0.2072 0.1355 0.6227
O ×1 at 0.2158 0.2833 0.1646
O ×1 at 0.0354 0.6889 0.8349
O ×1 at 0.3518 0.7846 0.2897
O ×1 at 0.0427 0.1141 0.7066
O ×1 at 0.7443 0.3802 0.2279
O ×1 at 0.4937 0.7490 0.7716
O ×1 at 0.7618 0.7257 0.3944
O ×1 at 0.3725 0.9889 0.6147
O ×1 at 0.6082 0.1500 0.1088
O ×1 at 0.5652 0.4780 0.0945
O ×1 at 0.4628 0.9231 0.9050
O ×1 at 0.4890 0.5867 0.8907
O ×1 at 0.3956 0.8999 0.4354
O ×1 at 0.7754 0.0438 0.3570
O ×1 at 0.4077 0.3292 0.6418
O ×1 at 0.9633 0.1268 0.5583
O ×1 at 0.0755 0.2174 0.9547
O ×1 at 0.1242 0.7443 0.0452
O ×1 at 0.7676 0.6818 0.5913
O ×1 at 0.1873 0.4258 0.4085
O ×1 at 0.8873 0.3166 0.9495
O ×1 at 0.9623 0.5002 0.7816
O ×1 at 0.2016 0.1242 0.2175
O ×1 at 0.9398 0.8452 0.0502
O ×1 at 0.2871 0.1504 0.7777
O ×1 at 0.9432 0.5815 0.5741
O ×1 at 0.3807 0.3396 0.4324
O ×1 at 0.5356 0.7761 0.2229
Volume 246.1 Å³ per formula unit, formation energy -2.01 eV per formula unit

---

Mixtures of solids and their lowest-energy products at 0 K

MgCl2 + EuCl3: no products of lower energy found

DyI3 + FeI2: no products of lower energy found

Gd2S3 + PbS: no products of lower energy found

19 ZrTe2 + 38 Be ⟶ 21 BeTe + Be17Zr2 + 17 ZrTe
Formation energies (eV): ZrTe2 -3.0795; Be 0.0000; BeTe -1.1170; Be17Zr2 -4.6098; ZrTe -2.1973.
ΔE = 21×(-1.1170) + 1×(-4.6098) + 17×(-2.1973) − 19×(-3.0795) − 38×(0.0000) ≈ -6.91 ± 1.5 eV

---

MgCl2 + U: no products of lower energy found
3 MnO + 2 Ac = 3 Mn + Ac2O3   -583 ± 15 kJ/mol
ScF3 + HF: no products of lower energy found
NiSe + Ba = Ni + BaSe   -384 ± 11 kJ/mol

---

MgCl2 + Al: no products of lower energy found
WSe2 + 2 Be ⟶ W + 2 BeSe   -53 ± 4 kcal/mol
3 Cs2O + 2 Sm ⟶ 6 Cs + Sm2O3   -191 ± 5 kcal/mol
IrCl3 + CeCl3: no products of lower energy found
BiCl3 + SiCl4: no products of lower energy found
CeF3 + SbF5 ⟶ CeF4 + SbF4   -2 ± 1.7 kcal/mol